# Crystal structure (calculated, machine-learned potential, ±0.03 eV/atom)

### Li2FeSiO4
Space group P3_121 (No. 152), 24 atoms in the conventional cell
Cell: a = 4.983 Å, c = 11.413 Å
Li ×6 at 0.8830 0.5569 0.4191; neighbours 4 O at 1.91–2.05 Å
Fe ×3 at 0.4558 0.4558 0.0000; neighbours 4 O at 1.99–2.04 Å
Si ×3 at 0.1918 0.1918 0.5000; neighbours 4 O at 1.63 Å
O ×6 at 0.8552 0.7100 0.7952; neighbours 1 Si at 1.63 Å, 2 Li at 1.95–2.05 Å, 1 Fe at 1.99 Å
O ×6 at 0.4344 0.3209 0.3905; neighbours 1 Si at 1.63 Å, 2 Li at 1.91–1.96 Å, 1 Fe at 2.04 Å
Volume 81.8 Å³ per formula unit, formation energy -2.471 eV/atom
Same arrangement of atoms: Li2MnSiO4